# Mixtures of solids and their lowest-energy products at 0 K (computed, machine-learned potential)

SbI3 + 3 Cs ⟶ Sb + 3 CsI   -9.52 ± 0.14 eV
EuSe + Sm2Se3 ⟶ Sm2EuSe4   -0.03 ± 0.2 eV
Ho2O3 + HfO2: no products of lower energy found


SbI3 + Ce -> Sb + CeI3   -5.50 ± 0.1 eV
SnS + Ba -> Sn + BaS   -3.84 ± 0.1 eV
ThS2 + ReS2: no products of lower energy found
GeCl4 + SiCl4: no products of lower energy found
RuS2 + MoS2: no products of lower energy found
5 B2S3 + 9 Np -> 10 B + 3 Np3S5   -33.53 ± 3 eV


SbI3 + MnI2: no products of lower energy found
Tb2O3 + Sm2O3: no products of lower energy found
3 ThSe2 + 4 Lu = Th + 4 LuSe + 2 ThSe   -74 ± 11 kcal/mol


# Crystal structures of Sb5IO7 (±2 kcal/mol)

1) P2_1/c, 243.9 Å³ per formula unit, energy above the lowest 0.0 kcal/mol
   Sb: 3 O at 1.95–2.07 Å
   O: 2 to 3 Sb at 1.95–2.07 Å
2) Pnn2, 244.4 Å³ per formula unit, energy above the lowest 0.4 kcal/mol
   Sb: 3 O at 1.95–2.07 Å
   O: 2 to 3 Sb at 1.95–2.07 Å
3) P-62c, 247.2 Å³ per formula unit, energy above the lowest 2.4 kcal/mol
   Sb: 3 O at 1.96–2.04 Å
   O: 2 to 3 Sb at 1.96–2.04 Å
4) Pc, 291.2 Å³ per formula unit, energy above the lowest 56.4 kcal/mol
   Sb: 1 to 5 O at 1.87–2.40 Å, 0 to 1 I at 2.77–2.84 Å
   I: 1 Sb at 2.77–2.84 Å
   O: 2 to 3 Sb at 1.87–2.40 Å